Relaxed crystal structures (calculated, ±0.03 eV/atom)

### SbNSF5
Space group P2_1/c (No. 14), 128 atoms in the conventional cell
Cell: a = 8.381 Å, b = 16.023 Å, c = 15.435 Å, β = 101.47 °
Sb ×4 at 0.0578 0.7539 0.2572; neighbours 6 F at 1.87 Å
Sb ×4 at 0.3836 0.0208 0.7035; neighbours 6 F at 1.86–1.95 Å
Sb ×4 at 0.3742 0.1660 0.0304; neighbours 6 F at 1.85–1.95 Å
Sb ×4 at 0.4757 0.2176 0.3200; neighbours 4 F at 1.90–2.27 Å
S ×4 at 0.9539 0.9934 0.8595; neighbours 2 N at 1.55 Å
S ×4 at 0.1299 0.8851 0.0093; neighbours 2 N at 1.55 Å
S ×4 at 0.0411 0.8684 0.5090; neighbours 2 N at 1.55 Å
S ×4 at 0.1948 0.0121 0.4312; neighbours 2 N at 1.55 Å
N ×4 at 0.0946 0.4116 0.9520; neighbours 2 S at 1.55 Å
N ×4 at 0.8846 0.4310 0.4036; neighbours 2 S at 1.56 Å
N ×4 at 0.8497 0.0758 0.5381; neighbours 2 S at 1.56 Å
N ×4 at 0.9492 0.4265 0.5794; neighbours 2 S at 1.55 Å
F ×4 at 0.6011 0.4816 0.2621; neighbours 1 Sb at 1.87 Å
F ×4 at 0.6227 0.8651 0.8520; neighbours 1 Sb at 1.88 Å
F ×4 at 0.8357 0.7634 0.7580; neighbours 1 Sb at 1.88 Å
F ×4 at 0.4942 0.7421 0.9359; neighbours 1 Sb at 1.85 Å
F ×4 at 0.1880 0.2307 0.0287; neighbours 1 Sb at 1.87 Å
F ×4 at 0.6343 0.6929 0.5936; neighbours 2 Sb at 1.95–2.27 Å
F ×4 at 0.9215 0.1381 0.2549; neighbours 1 Sb at 1.88 Å
F ×4 at 0.1688 0.0152 0.6371; neighbours 1 Sb at 1.89 Å
F ×4 at 0.5490 0.5230 0.9051; neighbours 1 Sb at 1.87 Å
F ×4 at 0.3736 0.3602 0.8840; neighbours 1 Sb at 1.90 Å
F ×4 at 0.6241 0.6369 0.7912; neighbours 1 Sb at 1.86 Å
F ×4 at 0.6141 0.3995 0.8026; neighbours 2 Sb at 1.95–2.25 Å
F ×4 at 0.9910 0.2357 0.8663; neighbours 1 Sb at 1.87 Å
F ×4 at 0.3074 0.4896 0.3081; neighbours 1 Sb at 1.86 Å
F ×4 at 0.7197 0.2316 0.7446; neighbours 1 Sb at 1.89 Å
F ×4 at 0.3431 0.7299 0.0845; neighbours 1 Sb at 1.90 Å
F ×4 at 0.0321 0.6303 0.7678; neighbours 1 Sb at 1.88 Å
F ×4 at 0.8927 0.2458 0.1192; neighbours 1 Sb at 1.88 Å
F ×4 at 0.5532 0.0988 0.0244; neighbours 1 Sb at 1.86 Å
F ×4 at 0.2338 0.0755 0.9916; neighbours 1 Sb at 1.89 Å
Volume 127.0 Å³ per formula unit, formation energy -1.656 eV/atom

---

### Sb2NSF11
Space group P2_1/c (No. 14), 60 atoms in the conventional cell
Cell: a = 8.117 Å, b = 11.772 Å, c = 9.878 Å, β = 92.99 °
Sb ×4 at 0.8157 0.2291 0.5349; neighbours 6 F at 1.85–2.02 Å
Sb ×4 at 0.6841 0.5490 0.2209; neighbours 6 F at 1.85–2.04 Å
S ×4 at 0.2098 0.4401 0.2620; neighbours 1 N at 1.43 Å
N ×4 at 0.2623 0.3870 0.3868; neighbours 1 S at 1.43 Å
F ×4 at 0.9200 0.1668 0.9277; neighbours 1 Sb at 1.85 Å
F ×4 at 0.7121 0.1139 0.6565; neighbours 2 Sb at 2.02 Å
F ×4 at 0.1297 0.8956 0.5696; neighbours 1 Sb at 1.86 Å
F ×4 at 0.7548 0.3370 0.6614; neighbours 1 Sb at 1.87 Å
F ×4 at 0.6104 0.2409 0.4462; neighbours 1 Sb at 1.85 Å
F ×4 at 0.6287 0.0177 0.8825; neighbours 1 Sb at 1.85 Å
F ×4 at 0.7395 0.9051 0.5493; neighbours 1 Sb at 1.86 Å
F ×4 at 0.9923 0.7014 0.8564; neighbours 1 Sb at 1.87 Å
F ×4 at 0.0922 0.4590 0.7249; neighbours 1 Sb at 1.87 Å
F ×4 at 0.4657 0.9738 0.6561; neighbours 1 Sb at 1.87 Å
F ×4 at 0.6551 0.6957 0.2827; neighbours 1 Sb at 1.85 Å
Volume 235.6 Å³ per formula unit, formation energy -1.964 eV/atom

---

### SbN2F5
Space group P1 (No. 1), 16 atoms in the conventional cell
Cell: a = 5.300 Å, b = 7.508 Å, c = 8.368 Å, α = 107.15 °, β = 100.26 °, γ = 107.41 °
Sb ×1 at 0.3368 0.8120 0.0582; neighbours 6 F at 1.83–2.05 Å
Sb ×1 at 0.6531 0.1831 0.9381; neighbours 6 F at 1.83–2.05 Å
N ×1 at 0.4313 0.4794 0.4662; neighbours 1 N at 1.10 Å
N ×1 at 0.6375 0.5352 0.5592; neighbours 1 N at 1.10 Å
N ×1 at 0.9476 0.0391 0.4560; neighbours 1 N at 1.10 Å
N ×1 at 0.0432 0.9744 0.5398; neighbours 1 N at 1.10 Å
F ×1 at 0.4896 0.6868 0.1827; neighbours 1 Sb at 1.83 Å
F ×1 at 0.5022 0.3104 0.8151; neighbours 1 Sb at 1.83 Å
F ×1 at 0.3341 0.6502 0.8449; neighbours 1 Sb at 1.83 Å
F ×1 at 0.3687 0.0201 0.2539; neighbours 1 Sb at 1.84 Å
F ×1 at 0.6563 0.3446 0.1519; neighbours 1 Sb at 1.83 Å
F ×1 at 0.6198 0.9756 0.7416; neighbours 1 Sb at 1.84 Å
F ×1 at 0.9623 0.6888 0.0196; neighbours 1 Sb at 1.84 Å
F ×1 at 0.7134 0.9970 0.0649; neighbours 2 Sb at 2.04 Å
F ×1 at 0.0278 0.3055 0.9771; neighbours 1 Sb at 1.84 Å
F ×1 at 0.2763 0.9978 0.9308; neighbours 2 Sb at 2.04 Å
Volume 145.2 Å³ per formula unit, formation energy -1.742 eV/atom

---

### Sb3NF10
Space group P2_1/c (No. 14), 56 atoms in the conventional cell
Cell: a = 8.840 Å, b = 13.257 Å, c = 8.074 Å, β = 100.09 °
Sb ×4 at 0.7735 0.9846 0.7787; neighbours 3 F at 1.88–2.10 Å
Sb ×4 at 0.5324 0.2519 0.0670; neighbours 4 F at 1.91–2.23 Å
Sb ×4 at 0.2398 0.0373 0.7184; neighbours 5 F at 1.87–2.08 Å
N ×4 at 0.9520 0.2297 0.3960
F ×4 at 0.2576 0.1771 0.7019; neighbours 1 Sb at 1.87 Å
F ×4 at 0.6877 0.1502 0.5481; neighbours 1 Sb at 1.91 Å
F ×4 at 0.6765 0.1434 0.1303; neighbours 1 Sb at 1.93 Å
F ×4 at 0.0697 0.1057 0.1289; neighbours 1 Sb at 1.88 Å
F ×4 at 0.5893 0.2108 0.8178; neighbours 2 Sb at 2.06–2.23 Å
F ×4 at 0.3636 0.1272 0.2813; neighbours 1 Sb at 1.92 Å
F ×4 at 0.4467 0.0334 0.6727; neighbours 1 Sb at 1.93 Å
F ×4 at 0.3144 0.0550 0.9601; neighbours 1 Sb at 1.96 Å
F ×4 at 0.1704 0.0454 0.4585; neighbours 2 Sb at 2.08–2.10 Å
F ×4 at 0.0296 0.0642 0.7476; neighbours 1 Sb at 1.95 Å
Volume 232.9 Å³ per formula unit, formation energy -1.754 eV/atom

---

### Sb4NF13
Space group P1 (No. 1), 18 atoms in the conventional cell
Cell: a = 6.508 Å, b = 7.199 Å, c = 7.569 Å, α = 80.31 °, β = 67.47 °, γ = 66.21 °
Sb ×1 at 0.9962 0.2738 0.7289; neighbours 5 F at 1.88–2.21 Å
Sb ×1 at 0.9641 0.7096 0.3301; neighbours 3 F at 1.91–1.98 Å
Sb ×1 at 0.2763 0.6800 0.7536; neighbours 3 F at 1.90–2.03 Å
Sb ×1 at 0.7052 0.2806 0.3081; neighbours 3 F at 1.93–1.95 Å
N ×1 at 0.4999 0.9361 0.0151
F ×1 at 0.4822 0.6802 0.4906; neighbours 1 Sb at 1.93 Å
F ×1 at 0.7090 0.2492 0.5685; neighbours 1 Sb at 1.95 Å
F ×1 at 0.9894 0.4285 0.3142; neighbours 1 Sb at 1.98 Å
F ×1 at 0.2218 0.4136 0.5700; neighbours 1 Sb at 2.01 Å
F ×1 at 0.7672 0.1891 0.9330; neighbours 1 Sb at 1.91 Å
F ×1 at 0.2539 0.9680 0.7633; neighbours 2 Sb at 2.03–2.21 Å
F ×1 at 0.5629 0.0780 0.3720; neighbours 1 Sb at 1.93 Å
F ×1 at 0.0038 0.0452 0.2440; neighbours 1 Sb at 1.94 Å
F ×1 at 0.3022 0.6159 0.1957; neighbours 1 Sb at 1.91 Å
F ×1 at 0.0098 0.8168 0.6718; neighbours 1 Sb at 1.90 Å
F ×1 at 0.7527 0.5370 0.7382; neighbours 1 Sb at 1.91 Å
F ×1 at 0.0685 0.3393 0.9229; neighbours 1 Sb at 1.88 Å
F ×1 at 0.9351 0.7591 0.0801; neighbours 1 Sb at 1.93 Å
Volume 299.7 Å³ per formula unit, formation energy -1.877 eV/atom

---

### Sc3N5F14
Space group P1 (No. 1), 44 atoms in the conventional cell
Cell: a = 6.969 Å, b = 7.440 Å, c = 12.500 Å, α = 90.10 °, β = 90.09 °, γ = 93.15 °
Sc ×1 at 0.9935 0.0707 0.9581; neighbours 6 F at 1.90–2.15 Å
Sc ×1 at 0.5322 0.4027 0.4849; neighbours 6 F at 1.79–2.40 Å
Sc ×1 at 0.1865 0.5819 0.9711; neighbours 5 F at 1.86–2.11 Å
Sc ×1 at 0.5357 0.0003 0.0512; neighbours 6 F at 2.01–2.08 Å, 1 N at 2.58 Å
Sc ×1 at 0.7002 0.9168 0.5022; neighbours 6 F at 1.79–2.72 Å, 1 N at 2.43 Å
Sc ×1 at 0.0258 0.5503 0.5928; neighbours 4 F at 1.81–1.98 Å, 1 N at 2.70 Å
N ×1 at 0.9372 0.1091 0.5966; neighbours 1 N at 1.09 Å, 1 Sc at 2.43 Å
N ×1 at 0.6084 0.3444 0.0536; neighbours 1 N at 1.10 Å, 1 Sc at 2.58 Å
N ×1 at 0.2686 0.7597 0.3554; neighbours 1 F at 1.34 Å
N ×1 at 0.5822 0.3041 0.7621; neighbours 2 F at 1.31–1.42 Å
N ×1 at 0.6626 0.4852 0.0588; neighbours 1 N at 1.10 Å
N ×1 at 0.1048 0.1613 0.2662; neighbours 1 F at 1.34 Å
N ×1 at 0.2197 0.7821 0.6835; neighbours 1 F at 1.30 Å
N ×1 at 0.5810 0.7854 0.7708; neighbours 2 F at 1.29–1.44 Å
N ×1 at 0.8579 0.6359 0.2908; neighbours 2 F at 1.33 Å
N ×1 at 0.0457 0.1971 0.6366; neighbours 1 N at 1.09 Å, 1 Sc at 2.70 Å
F ×1 at 0.2737 0.0932 0.0115; neighbours 2 Sc at 2.05 Å
F ×1 at 0.6946 0.0537 0.9147; neighbours 2 Sc at 2.06–2.15 Å
F ×1 at 0.0088 0.3457 0.9566; neighbours 2 Sc at 2.04–2.10 Å
F ×1 at 0.2588 0.4506 0.5312; neighbours 2 Sc at 1.98–2.04 Å
F ×1 at 0.0148 0.7893 0.9733; neighbours 2 Sc at 2.00–2.12 Å
F ×1 at 0.8224 0.4225 0.5069; neighbours 2 Sc at 1.98–2.04 Å
F ×1 at 0.5614 0.6771 0.5123; neighbours 2 Sc at 1.99–2.07 Å
F ×1 at 0.5522 0.1390 0.5309; neighbours 2 Sc at 2.03–2.06 Å
F ×1 at 0.8244 0.0376 0.0912; neighbours 2 Sc at 2.05–2.08 Å
F ×1 at 0.0561 0.0326 0.8120; neighbours 1 Sc at 1.90 Å
F ×1 at 0.5086 0.3971 0.3420; neighbours 1 Sc at 1.79 Å
F ×1 at 0.5367 0.4197 0.6770; neighbours 1 N at 1.42 Å, 1 Sc at 2.40 Å
F ×1 at 0.1295 0.2143 0.3680; neighbours 1 N at 1.34 Å
F ×1 at 0.9411 0.7767 0.5316; neighbours 2 Sc at 1.97–2.06 Å
F ×1 at 0.8919 0.4680 0.2583; neighbours 1 N at 1.35 Å
F ×1 at 0.7835 0.9906 0.3731; neighbours 1 Sc at 1.79 Å
F ×1 at 0.5140 0.8386 0.1826; neighbours 1 Sc at 2.04 Å
F ×1 at 0.9164 0.5145 0.7230; neighbours 1 Sc at 1.81 Å
F ×1 at 0.3064 0.9224 0.6396; neighbours 1 N at 1.30 Å
F ×1 at 0.4258 0.1979 0.7692; neighbours 1 N at 1.31 Å
F ×1 at 0.3581 0.9071 0.3973; neighbours 1 N at 1.34 Å, 1 Sc at 2.72 Å
F ×1 at 0.4851 0.0882 0.2033; neighbours 1 Sc at 2.05 Å
F ×1 at 0.7054 0.8759 0.6934; neighbours 1 N at 1.44 Å, 1 Sc at 2.41 Å
F ×1 at 0.4175 0.7778 0.9809; neighbours 2 Sc at 2.01–2.11 Å
F ×1 at 0.9207 0.7391 0.2095; neighbours 1 N at 1.33 Å
F ×1 at 0.2949 0.5261 0.8350; neighbours 1 Sc at 1.92 Å
F ×1 at 0.2534 0.5031 0.1063; neighbours 1 Sc at 1.86 Å
F ×1 at 0.7017 0.7148 0.8347; neighbours 1 N at 1.29 Å
Volume 323.6 Å³ per formula unit, formation energy -1.948 eV/atom